Relaxed crystal structures (calculated, ±0.03 eV per atom)

### SrCa7Mn8O20
Space group P1 (No. 1), 144 atoms in the conventional cell
Cell: a = 10.831 Å, b = 10.966 Å, c = 14.997 Å, α = 89.94 °, β = 89.91 °, γ = 89.38 °
Sr: neighbours 8 to 11 O at 2.42–3.27 Å
Ca: neighbours 7 to 11 O at 2.23–3.14 Å
Mn: neighbours 3 to 6 O at 1.83–2.25 Å
O: neighbours 2 Mn at 1.83–2.25 Å, 0 to 4 Ca at 2.23–3.14 Å, 0 to 3 Sr at 2.42–3.27 Å
Volume 445.3 Å³ per formula unit, formation energy -91.51 eV per formula unit

---

### Sr2Ca6Mn8O23
Space group P1 (No. 1), 156 atoms in the conventional cell
Cell: a = 10.618 Å, b = 10.639 Å, c = 15.027 Å, α = 90.02 °, β = 90.23 °, γ = 90.30 °
Sr: neighbours 8 to 12 O at 2.36–3.27 Å
Ca: neighbours 9 to 12 O at 2.27–3.15 Å
Mn: neighbours 4 to 6 O at 1.80–2.06 Å
O: neighbours 2 Mn at 1.80–2.06 Å, 1 to 4 Ca at 2.27–3.15 Å, 0 to 3 Sr at 2.36–3.27 Å
Volume 424.4 Å³ per formula unit, formation energy -98.84 eV per formula unit